## Crystal structure (calculated, from a machine-learned potential, ±1.2 kcal/mol per atom)

LiCoN
Space group P-6m2 (No. 187), 3 atoms in the conventional cell
Cell: a = 3.177 Å, c = 4.020 Å
Li ×1 at 0.6667 0.3333 0.5000; neighbours 2 N at 2.01 Å
Co ×1 at 0.0000 0.0000 0.0000; neighbours 3 N at 1.83 Å
N ×1 at 0.6667 0.3333 0.0000; neighbours 3 Co at 1.83 Å, 2 Li at 2.01 Å
Volume 35.1 Å³ per formula unit, formation energy -2 kcal/mol